# Mg16Al12Sn polymorphs (calculated, ±4 kcal/mol)

a) Cm, 579.5 Å³ per formula unit, relative energy 0.0 kcal/mol; a = 10.502 Å, b = 14.724 Å, c = 9.058 Å, β = 124.1 °
   Mg: 5 to 12 Al at 2.86–3.25 Å, 4 to 7 Mg at 3.03–3.52 Å, 0 to 1 Sn at 3.07–3.37 Å
   Al: 3 Al at 2.67–2.80 Å, 7 to 8 Mg at 2.86–3.25 Å, 0 to 1 Sn at 2.89–2.97 Å
   Sn: 3 Al at 2.89–2.97 Å, 8 Mg at 3.07–3.37 Å
b) I-43m, 580.8 Å³ per formula unit, relative energy 11.6 kcal/mol; a = 10.512 Å
   Mg: 5 to 6 Al at 2.88–3.15 Å, 3 to 7 Mg at 3.04–3.16 Å, 0 to 1 Sn at 3.11 Å
   Al: 3 Al at 2.73–2.78 Å, 7 Mg at 2.88–3.15 Å, 1 Sn at 3.23 Å
   Sn: 4 Mg at 3.11 Å, 12 Al at 3.23 Å
c) R3m, 579.6 Å³ per formula unit, relative energy 3.4 kcal/mol; a = 14.799 Å, c = 9.168 Å
   Mg: 5 to 12 Al at 2.86–3.23 Å, 3 to 7 Mg at 3.03–3.19 Å, 0 to 1 Sn at 3.04 Å
   Al: 3 Al at 2.68–2.79 Å, 7 to 8 Mg at 2.86–3.23 Å, 0 to 1 Sn at 3.08 Å
   Sn: 4 Mg at 3.04 Å, 6 Al at 3.08 Å


# Mg16Al12Te polymorphs

1) R3m, 584.8 Å³ per formula unit, energy above the lowest 0.0 kcal/mol; a = 14.734 Å, c = 9.332 Å
   Mg: 3 to 9 Al at 2.85–3.26 Å, 0 to 1 Te at 2.91–3.44 Å, 3 to 7 Mg at 3.05–3.25 Å
   Al: 3 Al at 2.66–2.80 Å, 6 to 8 Mg at 2.85–3.26 Å
   Te: 7 Mg at 2.91–3.44 Å

2) I-43m, 585.6 Å³ per formula unit, energy above the lowest 11.8 kcal/mol; a = 10.541 Å
   Mg: 5 to 6 Al at 2.89–3.12 Å, 3 to 7 Mg at 3.06–3.18 Å, 0 to 1 Te at 3.01 Å
   Al: 3 Al at 2.78–2.80 Å, 7 Mg at 2.89–3.12 Å
   Te: 4 Mg at 3.01 Å


# Mg16Al12Tl polymorphs (±7 meV/atom)

A) Cm, 579.3 Å³ per formula unit, relative energy 0 meV/atom
   Mg: 5 to 12 Al at 2.86–3.26 Å, 4 to 7 Mg at 3.03–3.52 Å, 0 to 1 Tl at 3.06–3.45 Å
   Al: 3 Al at 2.67–2.79 Å, 0 to 1 Tl at 2.90–3.00 Å, 7 to 8 Mg at 2.86–3.26 Å
   Tl: 3 Al at 2.90–3.00 Å, 8 Mg at 3.06–3.45 Å

B) I-43m, 583.5 Å³ per formula unit, relative energy 17 meV/atom
   Mg: 3 to 7 Mg at 3.04–3.17 Å, 5 to 6 Al at 2.87–3.14 Å, 0 to 1 Tl at 3.11 Å
   Al: 3 Al at 2.75–2.79 Å, 7 Mg at 2.87–3.14 Å, 1 Tl at 3.25 Å
   Tl: 4 Mg at 3.11 Å, 12 Al at 3.25 Å

C) R3m, 580.7 Å³ per formula unit, relative energy 4 meV/atom
   Mg: 5 to 12 Al at 2.86–3.25 Å, 0 to 1 Tl at 3.00–3.53 Å, 3 to 7 Mg at 3.04–3.19 Å
   Al: 3 Al at 2.68–2.79 Å, 7 to 8 Mg at 2.86–3.25 Å, 0 to 1 Tl at 3.15 Å
   Tl: 7 Mg at 3.00–3.53 Å, 6 Al at 3.15 Å